## Relaxed crystal structures (calculated, ±0.05 eV/atom)

WO3
Space group Pmn2_1 (No. 31), 8 atoms in the conventional cell
Cell: a = 5.339 Å, b = 3.885 Å, c = 5.356 Å
W ×2 at 0.5000 0.0621 0.2757; neighbours 6 O at 1.76–2.14 Å
O ×2 at 0.5000 0.5118 0.2436; neighbours 2 W at 1.76–2.14 Å
O ×4 at 0.2531 0.9933 0.9906; neighbours 2 W at 1.79–2.03 Å
Volume 55.5 Å³ per formula unit, formation energy −2.196 eV/atom

---

Sc5Pb3
Space group P6_3/mcm (No. 193), 16 atoms in the conventional cell
Cell: a = 8.425 Å, c = 6.107 Å
Sc ×4 at 0.3333 0.6667 0.0000; neighbours 6 Pb at 3.01 Å, 8 Sc at 3.05–3.64 Å
Sc ×6 at 0.2347 0.0000 0.2500; neighbours 5 Pb at 2.89–3.33 Å, 10 Sc at 3.42–3.64 Å
Pb ×6 at 0.6063 0.0000 0.2500; neighbours 9 Sc at 2.89–3.33 Å, 2 Pb at 3.54 Å
Volume 187.7 Å³ per formula unit, formation energy −0.618 eV/atom

---

NaHgCl3
Space group Pnma (No. 62), 20 atoms in the conventional cell
Cell: a = 8.286 Å, b = 4.060 Å, c = 15.415 Å
Na ×4 at 0.6292 0.7500 0.5991; neighbours 6 Cl at 2.71–2.85 Å
Hg ×4 at 0.6587 0.7500 0.9067; neighbours 4 Cl at 2.32–2.79 Å
Cl ×4 at 0.9543 0.2500 0.2694; neighbours 1 Hg at 2.32 Å, 1 Na at 2.71 Å
Cl ×4 at 0.6114 0.7500 0.4142; neighbours 2 Hg at 2.79 Å, 3 Na at 2.85 Å
Cl ×4 at 0.1495 0.7500 0.4380; neighbours 1 Hg at 2.39 Å, 2 Na at 2.79 Å
Volume 129.6 Å³ per formula unit, formation energy −1.283 eV/atom